Relaxed crystal structure (calculated, machine-learned potential, ±0.04 eV/atom)

YTh4O10
Space group I4/m (No. 87), 30 atoms in the conventional cell
Cell: a = 8.750 Å, c = 5.532 Å
Y ×2 at 0.5000 0.5000 0.5000; neighbours 8 O at 2.39 Å
Th ×8 at 0.8990 0.2982 0.5000; neighbours 8 O at 2.39–2.41 Å
O ×16 at 0.0996 0.1997 0.2493; neighbours 3 Th at 2.39 Å, 1 Y at 2.39 Å
O ×4 at 0.0000 0.5000 0.7500; neighbours 4 Th at 2.41 Å
Volume 211.8 Å³ per formula unit, formation energy -3.970 eV/atom